## Crystal structures (calculated, from a machine-learned potential, ±5 kJ/mol per atom)

### K2Na2Gd4Nb2O13
Space group C2/c (No. 15), 92 atoms in the conventional cell
Cell: a = 23.920 Å, b = 5.609 Å, c = 11.105 Å, β = 116.42 °
K ×8 at 0.7508 0.4463 0.8668
Na ×8 at 0.8412 0.9614 0.9777
Gd ×8 at 0.9375 0.4547 0.0509
Gd ×8 at 0.5624 0.5365 0.1723
Nb ×8 at 0.6503 0.9655 0.7818
O ×4 at 0.0000 0.2422 0.2500
O ×8 at 0.7351 0.9351 0.8764
O ×8 at 0.9991 0.7511 0.0237
O ×8 at 0.8661 0.2724 0.1240
O ×8 at 0.5995 0.2310 0.3391
O ×8 at 0.8685 0.2243 0.8605
O ×8 at 0.8702 0.6909 0.8635
Volume 333.6 Å³ per formula unit, formation energy -6940 kJ/mol

### Tb3Sm
Space group I4/mmm (No. 139), 8 atoms in the conventional cell
Cell: a = 5.000 Å, c = 9.996 Å
Tb ×4 at 0.0000 0.5000 0.2500
Tb ×2 at 0.0000 0.0000 0.5000
Sm ×2 at 0.0000 0.0000 0.0000
Volume 125.0 Å³ per formula unit, formation energy 8 kJ/mol
Same arrangement of atoms: Ag3Au, MgGa3, PmNd3, AuIn3

### LaN3O6
Space group R3m (No. 160), 30 atoms in the conventional cell
Cell: a = 10.298 Å, c = 4.254 Å
La ×3 at 0.6667 0.3333 0.6058
N ×9 at 0.4880 0.5120 0.3903
O ×9 at 0.5243 0.0487 0.6395
O ×9 at 0.0842 0.1684 0.7663
Volume 130.2 Å³ per formula unit, formation energy -1005 kJ/mol


## Polymorphs of NaGdTiNbO6F (±7 meV/atom)

1) P4_322, 133.4 Å³ per formula unit, relative energy 2 meV/atom
   Na: 2 F at 2.19 Å, 6 O at 2.50–2.72 Å
   Gd: 2 F at 2.25 Å, 6 O at 2.40–2.59 Å
   Ti: 6 O at 1.94–1.97 Å
   Nb: 6 O at 1.96–1.98 Å
   O: 0 to 2 Nb at 1.96–1.98 Å, 0 to 2 Na at 2.50–2.72 Å, 0 to 2 Ti at 1.94–1.97 Å, 0 to 2 Gd at 2.40–2.59 Å
   F: 2 Na at 2.19 Å, 2 Gd at 2.25 Å

2) Ima2, 134.1 Å³ per formula unit, relative energy 0 meV/atom
   Na: 2 F at 2.21 Å, 6 O at 2.46–2.95 Å
   Gd: 2 F at 2.25 Å, 6 O at 2.38–2.76 Å
   Ti: 6 O at 1.92–1.98 Å
   Nb: 6 O at 1.83–2.23 Å
   O: 0 to 2 Ti at 1.92–1.98 Å, 0 to 2 Gd at 2.38–2.76 Å, 0 to 2 Nb at 1.83–2.23 Å, 0 to 2 Na at 2.46–2.95 Å
   F: 2 Na at 2.21 Å, 2 Gd at 2.25 Å


## Polymorphs of SrCaGdNbO6

a) P-4n2, 138.4 Å³ per formula unit, energy above the lowest 0 meV/atom
   Sr: 12 O at 2.63–3.31 Å
   Ca: 8 O at 2.46–2.87 Å
   Gd: 6 O at 2.22–2.26 Å
   Nb: 6 O at 1.98 Å
   O: 1 Nb at 1.99 Å, 1 Gd at 2.22 Å, 2 Ca at 2.87 Å, 2 Sr at 2.87 Å
   O: 1 Nb at 1.98 Å, 1 Gd at 2.26 Å, 1 Ca at 2.46 Å, 2 Sr at 2.63–3.31 Å

b) F-43m, 145.2 Å³ per formula unit, energy above the lowest 106 meV/atom
   Sr: 12 O at 2.95 Å
   Ca: 12 O at 2.95 Å
   Gd: 6 O at 2.21 Å
   Nb: 6 O at 1.96 Å
   O: 1 Nb at 1.96 Å, 1 Gd at 2.21 Å, 2 Sr at 2.95 Å, 2 Ca at 2.95 Å


## Polymorphs of Sr2GdNbO6 (±6 kJ/mol)

a) Fm-3m, 146.7 Å³ per formula unit, relative energy 57.2 kJ/mol; a = 8.372 Å
   Sr (0.750, 0.250, 0.250): 12 O at 2.96 Å
   Gd (0.000, 0.500, 0.000): 6 O at 2.22 Å
   Nb (0.000, 0.000, 0.000): 6 O at 1.97 Å
   O (0.765, 0.000, 0.000): 1 Nb at 1.97 Å, 1 Gd at 2.22 Å, 4 Sr at 2.96 Å

b) Pn-3, 143.2 Å³ per formula unit, relative energy 0.0 kJ/mol; a = 8.304 Å; origin choice 2
   Sr (0.250, 0.250, 0.250): 12 O at 2.93 Å
   Sr (0.750, 0.750, 0.250): 12 O at 2.51–3.37 Å
   Gd (0.500, 0.500, 0.500): 6 O at 2.25 Å
   Nb (0.000, 0.000, 0.000): 6 O at 1.99 Å
   O (0.967, 0.040, 0.234): 1 Nb at 1.99 Å, 1 Gd at 2.25 Å, 4 Sr at 2.51–3.37 Å


## Polymorphs of BaCaGdNbO6

1) P222, 142.6 Å³ per formula unit, energy above the lowest 0.0 kJ/mol
   Ba: 12 O at 2.63–3.50 Å
   Ca: 4 to 8 O at 2.36–3.09 Å
   Gd: 6 O at 2.23–2.29 Å
   Nb: 6 O at 1.96–2.01 Å
   O: 1 Nb at 1.96–2.01 Å, 1 Gd at 2.23–2.29 Å, 1 to 3 Ba at 2.63–3.50 Å, 1 to 2 Ca at 2.36–3.09 Å

2) F-43m, 148.0 Å³ per formula unit, energy above the lowest 92.9 kJ/mol
   Ba: 12 O at 2.97 Å
   Ca: 12 O at 2.97 Å
   Gd: 6 O at 2.22 Å
   Nb: 6 O at 1.97 Å
   O: 1 Nb at 1.97 Å, 1 Gd at 2.22 Å, 2 Ca at 2.97 Å, 2 Ba at 2.97 Å


## Polymorphs of Na3GdTi2Nb2O12 (±7 meV/atom)

a) Pmc2_1, 227.3 Å³ per formula unit, energy above the lowest 0 meV/atom; a = 15.371 Å, b = 5.392 Å, c = 5.485 Å
   Na: 9 O at 2.32–3.04 Å
   Gd: 10 O at 2.34–3.22 Å
   Ti: 6 O at 1.84–2.14 Å
   Nb: 6 O at 1.87–2.09 Å
   O: 0 to 2 Ti at 1.84–2.14 Å, 0 to 4 Gd at 2.34–3.22 Å, 0 to 2 Nb at 1.87–2.09 Å, 0 to 3 Na at 2.32–3.04 Å

b) P1, 227.5 Å³ per formula unit, energy above the lowest 6 meV/atom; a = 5.395 Å, b = 5.490 Å, c = 7.682 Å, α = 90.0 °, β = 89.9 °, γ = 89.9 °
   Na: 9 to 10 O at 2.28–3.04 Å
   Gd: 10 O at 2.32–3.20 Å
   Ti: 6 O at 1.81–2.15 Å
   Nb: 6 O at 1.84–2.17 Å
   O: 1 Nb at 1.84–2.17 Å, 1 Ti at 1.81–2.15 Å, 1 to 4 Na at 2.28–3.04 Å, 0 to 2 Gd at 2.32–3.20 Å


## Crystal structure (±0.05 eV per atom)

### MgGd2Ni2
Space group P4/mbm (No. 127), 10 atoms in the conventional cell
Cell: a = 7.430 Å, c = 3.718 Å
Gd ×4 at 0.6723 0.1723 0.5000; neighbours 6 Ni at 2.86–2.89 Å, 4 Mg at 3.32 Å, 7 Gd at 3.62–3.89 Å
Mg ×2 at 0.0000 0.0000 0.0000; neighbours 4 Ni at 2.95 Å, 8 Gd at 3.32 Å
Ni ×4 at 0.1214 0.6214 0.0000; neighbours 1 Ni at 2.55 Å, 6 Gd at 2.86–2.89 Å, 2 Mg at 2.95 Å
Volume 102.6 Å³ per formula unit, formation energy −1.63 eV per formula unit
Same arrangement of atoms: Yb2Pd2Cd, Sm2Pd2In, Nd2Au2Cd, Y2Cu2Cd


## GdNi2R2 (I4/mmm), R = P, As and Sb (±1.2 kcal/mol per atom)

compound  a (Å)  c (Å)   volume per formula unit (Å³)  formation energy (kcal/mol)
GdNi2P2   3.884  9.339   70.4                          -125
GdNi2As2  4.022  9.823   79.4                          -103
GdNi2Sb2  4.272  10.554  96.3                          -75


## Crystal structure (±0.05 eV/atom)

GdNi5
Space group P6/mmm (No. 191), 6 atoms in the conventional cell
Cell: a = 4.884 Å, c = 3.938 Å
Gd ×1 at 0.0000 0.0000 0.0000
Ni ×3 at 0.0000 0.5000 0.5000
Ni ×2 at 0.3333 0.6667 0.0000
Volume 81.3 Å³ per formula unit, formation energy -0.297 eV/atom
Same arrangement of atoms: NdCo5, EuNi5, SmNi5, PrNi5


## Lowest-energy products of mixtures of solids, 0 K

Gd2O3 + Rh2O3: no products of lower energy found

CeF3 + Xe: no products of lower energy found

HfO2 + Al2O3: no products of lower energy found

2 FeS + 2 GeS ⟶ Ge + Fe2GeS4
Formation energies (eV): FeS -0.93; GeS -0.61; Ge 0.00; Fe2GeS4 -3.51.
ΔE = 1×(0.00) + 1×(-3.51) − 2×(-0.93) − 2×(-0.61) = -0.43 ± 0.3 eV

TlI + NbI5: no products of lower energy found

TlBr + RuBr3: no products of lower energy found